## Crystal structures (computed, from a machine-learned potential, ±0.03 eV per atom)

Pb7Br2F12
Space group P-6 (No. 174), 21 atoms in the conventional cell
Cell: a = 10.255 Å, c = 3.973 Å
Pb ×3 at 0.2560 0.0228 0.5000; neighbours 5 F at 2.39–2.82 Å, 2 Br at 3.21 Å
Pb ×3 at 0.3802 0.4402 0.0000; neighbours 7 F at 2.42–2.71 Å, 2 Br at 3.27 Å
Pb ×1 at 0.6667 0.3333 0.5000; neighbours 9 F at 2.46–2.71 Å
Br ×1 at 0.3333 0.6667 0.5000; neighbours 6 Pb at 3.27 Å
Br ×1 at 0.0000 0.0000 0.0000; neighbours 6 Pb at 3.21 Å
F ×3 at 0.0912 0.3729 0.0000; neighbours 4 Pb at 2.39–2.71 Å
F ×3 at 0.7940 0.5386 0.0000; neighbours 3 Pb at 2.42–2.71 Å
F ×3 at 0.2321 0.2848 0.5000; neighbours 4 Pb at 2.39–2.82 Å
F ×3 at 0.9431 0.4498 0.5000; neighbours 4 Pb at 2.42–2.52 Å
Volume 361.9 Å³ per formula unit, formation energy −45.02 eV per formula unit

PbBrF
Space group P4/nmm (No. 129), 6 atoms in the conventional cell, origin choice 2
Cell: a = 4.140 Å, c = 7.525 Å
Pb ×2 at 0.7500 0.7500 0.8071; neighbours 4 F at 2.53 Å, 5 Br at 3.16–3.43 Å
Br ×2 at 0.2500 0.2500 0.6490; neighbours 5 Pb at 3.16–3.43 Å
F ×2 at 0.2500 0.7500 0.0000; neighbours 4 Pb at 2.53 Å
Volume 64.5 Å³ per formula unit, formation energy −5.01 eV per formula unit

Pb3BrF5
Space group Cm (No. 8), 18 atoms in the conventional cell
Cell: a = 19.012 Å, b = 4.171 Å, c = 4.231 Å, β = 90.22 °
Pb ×2 at 0.4368 0.0000 0.7107; neighbours 8 F at 2.49–2.65 Å
Pb ×2 at 0.2851 0.5000 0.2083; neighbours 5 F at 2.45–2.61 Å, 4 Br at 3.19 Å
Pb ×2 at 0.5898 0.5000 0.2122; neighbours 6 F at 2.44–2.59 Å, 2 Br at 3.30–3.33 Å
Br ×2 at 0.2241 0.0000 0.7080; neighbours 6 Pb at 3.19–3.33 Å
F ×2 at 0.3655 0.5000 0.7099; neighbours 4 Pb at 2.49–2.61 Å
F ×2 at 0.3610 0.0000 0.2104; neighbours 4 Pb at 2.54–2.56 Å
F ×2 at 0.5231 0.5000 0.7126; neighbours 4 Pb at 2.46–2.65 Å
F ×2 at 0.1561 0.5000 0.2047; neighbours 3 Pb at 2.44 Å
F ×2 at 0.5091 0.0000 0.2132; neighbours 4 Pb at 2.52–2.59 Å
Volume 167.7 Å³ per formula unit, formation energy −18.70 eV per formula unit

Rb3BrF12
Space group C2 (No. 5), 32 atoms in the conventional cell
Cell: a = 9.125 Å, b = 9.806 Å, c = 7.291 Å, β = 104.85 °
Rb ×2 at 0.5000 0.5432 0.0000; neighbours 8 F at 2.86–3.34 Å, 2 Br at 3.71 Å
Rb ×4 at 0.2936 0.7688 0.4901; neighbours 9 F at 2.69–3.62 Å, 2 Br at 3.36–3.45 Å
Br ×2 at 0.5000 0.4733 0.5000; neighbours 6 Rb at 3.36–3.71 Å
F ×4 at 0.6149 0.9679 0.1651; neighbours 1 Rb at 3.12 Å
F ×4 at 0.3139 0.0930 0.8564; neighbours 2 Rb at 3.01–3.33 Å
F ×4 at 0.4258 0.2068 0.2977; neighbours 2 Rb at 2.89–3.35 Å
F ×4 at 0.5550 0.7738 0.7859; neighbours 3 Rb at 2.72–2.86 Å
F ×4 at 0.2487 0.8552 0.1296; neighbours 2 Rb at 2.69–2.89 Å
F ×4 at 0.6382 0.0749 0.7534; neighbours 3 Rb at 3.27–3.62 Å
Volume 315.3 Å³ per formula unit, formation energy −14.25 eV per formula unit

RbSbBrF3
Space group P-1 (No. 2), 12 atoms in the conventional cell
Cell: a = 4.406 Å, b = 7.627 Å, c = 8.865 Å, α = 110.22 °, β = 100.59 °, γ = 104.02 °
Rb ×2 at 0.9877 0.3102 0.6540; neighbours 7 F at 2.78–3.21 Å, 3 Br at 3.46–3.82 Å
Sb ×2 at 0.3050 0.1612 0.2090; neighbours 3 F at 1.94–1.97 Å, 2 Br at 3.06–3.08 Å
Br ×2 at 0.4313 0.7648 0.0674; neighbours 2 Sb at 3.06–3.08 Å, 3 Rb at 3.46–3.82 Å
F ×2 at 0.6061 0.5552 0.6794; neighbours 1 Sb at 1.94 Å, 2 Rb at 2.78–2.83 Å
F ×2 at 0.6987 0.8775 0.5833; neighbours 1 Sb at 1.97 Å, 3 Rb at 2.89–3.02 Å
F ×2 at 0.2229 0.7616 0.6977; neighbours 1 Sb at 1.95 Å, 2 Rb at 2.90–3.21 Å
Volume 129.6 Å³ per formula unit, formation energy −13.94 eV per formula unit

SbSBr3F6
Space group P2_12_12_1 (No. 19), 44 atoms in the conventional cell
Cell: a = 8.083 Å, b = 9.223 Å, c = 12.450 Å
Sb ×4 at 0.3088 0.9606 0.1874; neighbours 6 F at 1.87–1.89 Å
S ×4 at 0.6470 0.0259 0.4784; neighbours 3 Br at 2.15 Å
Br ×4 at 0.2857 0.6824 0.9011; neighbours 1 S at 2.15 Å
Br ×4 at 0.3629 0.4988 0.6221; neighbours 1 S at 2.16 Å
Br ×4 at 0.1479 0.6736 0.4313; neighbours 1 S at 2.16 Å
F ×4 at 0.5622 0.4486 0.1879; neighbours 1 Sb at 1.87 Å
F ×4 at 0.7289 0.3559 0.7711; neighbours 1 Sb at 1.88 Å
F ×4 at 0.3701 0.1220 0.7643; neighbours 1 Sb at 1.89 Å
F ×4 at 0.6178 0.2747 0.3523; neighbours 1 Sb at 1.88 Å
F ×4 at 0.1746 0.9656 0.0641; neighbours 1 Sb at 1.88 Å
F ×4 at 0.0182 0.9519 0.6120; neighbours 1 Sb at 1.87 Å
Volume 232.0 Å³ per formula unit, formation energy −16.99 eV per formula unit

SbSBr3F6
Space group P2_1/c (No. 14), 44 atoms in the conventional cell
Cell: a = 7.909 Å, b = 9.443 Å, c = 12.322 Å, β = 98.04 °
Sb ×4 at 0.7008 0.2735 0.5659; neighbours 6 F at 1.87 Å
S ×4 at 0.6978 0.8022 0.2114; neighbours 3 Br at 2.15 Å
Br ×4 at 0.9215 0.8107 0.1293; neighbours 1 S at 2.16 Å
Br ×4 at 0.2327 0.4334 0.1462; neighbours 1 S at 2.16 Å
Br ×4 at 0.7058 0.5905 0.2755; neighbours 1 S at 2.15 Å
F ×4 at 0.3836 0.9532 0.9048; neighbours 1 Sb at 1.88 Å
F ×4 at 0.9160 0.1745 0.1383; neighbours 1 Sb at 1.87 Å
F ×4 at 0.2364 0.8423 0.0667; neighbours 1 Sb at 1.89 Å
F ×4 at 0.5121 0.7193 0.0094; neighbours 1 Sb at 1.88 Å
F ×4 at 0.7913 0.0949 0.5371; neighbours 1 Sb at 1.89 Å
F ×4 at 0.6352 0.2939 0.1974; neighbours 1 Sb at 1.88 Å
Volume 227.8 Å³ per formula unit, formation energy −17.01 eV per formula unit

Sb2BrF15
Space group P2_1/c (No. 14), 72 atoms in the conventional cell
Cell: a = 5.066 Å, b = 14.302 Å, c = 14.103 Å, β = 92.98 °
Sb ×4 at 0.7408 0.6439 0.4904; neighbours 6 F at 1.84–2.05 Å
Sb ×4 at 0.4675 0.8519 0.6537; neighbours 6 F at 1.85–2.00 Å
Br ×4 at 0.0798 0.6486 0.8199; neighbours 4 F at 1.67–1.74 Å
F ×4 at 0.9539 0.5747 0.8968; neighbours 1 Br at 1.67 Å
F ×4 at 0.2013 0.5686 0.7482; neighbours 1 Br at 1.67 Å
F ×4 at 0.3758 0.6380 0.8878; neighbours 1 Br at 1.74 Å
F ×4 at 0.3399 0.5575 0.2329; neighbours 1 Sb at 1.85 Å
F ×4 at 0.3176 0.7483 0.2208; neighbours 1 Sb at 1.90 Å
F ×4 at 0.1689 0.6462 0.0722; neighbours 1 Sb at 1.85 Å
F ×4 at 0.6386 0.5638 0.0779; neighbours 1 Sb at 1.86 Å
F ×4 at 0.7773 0.6680 0.2276; neighbours 1 Sb at 1.86 Å
F ×4 at 0.5967 0.7492 0.0695; neighbours 2 Sb at 2.00–2.05 Å
F ×4 at 0.8841 0.9444 0.9132; neighbours 1 Sb at 1.84 Å
F ×4 at 0.4315 0.8391 0.9163; neighbours 1 Sb at 1.85 Å
F ×4 at 0.5785 0.9349 0.0731; neighbours 1 Sb at 1.85 Å
F ×4 at 0.0355 0.8453 0.0730; neighbours 1 Sb at 1.85 Å
F ×4 at 0.8808 0.7541 0.9210; neighbours 1 Sb at 1.91 Å
F ×4 at 0.7825 0.8641 0.2537; neighbours 1 Br at 1.74 Å
Volume 255.1 Å³ per formula unit, formation energy −33.49 eV per formula unit